Relaxed crystal structures (computed, machine-learned potential, ±1.2 kcal/mol per atom)

### BaSr11Al4O16F4
Space group P422 (No. 89), 36 atoms in the conventional cell
Cell: a = 6.760 Å, c = 11.115 Å
Ba ×1 at 0.5000 0.5000 0.0000; neighbours 2 F at 2.85 Å, 8 O at 2.87 Å
Sr ×8 at 0.6686 0.1671 0.7487; neighbours 6 O at 2.44–2.69 Å, 2 F at 2.51 Å
Sr ×1 at 0.0000 0.0000 0.5000; neighbours 2 F at 2.74 Å, 8 O at 2.83 Å
Sr ×1 at 0.0000 0.0000 0.0000; neighbours 8 O at 2.82 Å, 2 F at 2.82 Å
Sr ×1 at 0.5000 0.5000 0.5000; neighbours 2 F at 2.71 Å, 8 O at 2.84 Å
Al ×2 at 0.0000 0.5000 0.0000; neighbours 4 O at 1.77 Å
Al ×2 at 0.5000 0.0000 0.5000; neighbours 4 O at 1.77 Å
O ×8 at 0.6450 0.1380 0.1030; neighbours 1 Al at 1.77 Å, 4 Sr at 2.46–2.82 Å, 1 Ba at 2.87 Å
O ×8 at 0.1419 0.6426 0.6017; neighbours 1 Al at 1.77 Å, 5 Sr at 2.44–2.84 Å
F ×2 at 0.5000 0.5000 0.2564; neighbours 5 Sr at 2.52–2.71 Å, 1 Ba at 2.85 Å
F ×2 at 0.0000 0.0000 0.7464; neighbours 6 Sr at 2.51–2.82 Å
Volume 507.8 Å³ per formula unit, formation energy -2869 kcal/mol

### BeH4N2
Space group I4_1/acd (No. 142), 224 atoms in the conventional cell, origin choice 2
Cell: a = 10.041 Å, c = 15.966 Å
Be ×32 at 0.8767 0.8248 0.0608; neighbours 4 N at 1.73–1.76 Å
H ×32 at 0.2878 0.5471 0.2100; neighbours 1 N at 1.02 Å
H ×32 at 0.0660 0.7063 0.2889; neighbours 1 N at 1.02 Å
H ×32 at 0.9944 0.4917 0.0852; neighbours 1 N at 1.02 Å
H ×32 at 0.1055 0.5008 0.1564; neighbours 1 N at 1.02 Å
N ×32 at 0.0421 0.5585 0.1225; neighbours 2 H at 1.02 Å, 2 Be at 1.73 Å
N ×16 at 0.5000 0.7500 0.2508; neighbours 2 H at 1.02 Å, 2 Be at 1.74 Å
N ×16 at 0.8513 0.5000 0.2500; neighbours 2 H at 1.02 Å, 2 Be at 1.76 Å
Volume 50.3 Å³ per formula unit, formation energy -97 kcal/mol

* * *

Relaxed crystal structures (±5 kJ/mol per atom)

### Li3Ru2O6
Space group C2/c (No. 15), 44 atoms in the conventional cell
Cell: a = 6.032 Å, b = 10.424 Å, c = 6.013 Å, β = 109.97 °
Li ×4 at 0.5000 0.1094 0.7500; neighbours 8 O at 1.95–2.27 Å
Li ×4 at 0.5000 0.2473 0.2500; neighbours 8 O at 2.06–2.16 Å
Li ×4 at 0.7500 0.7500 0.5000; neighbours 8 O at 2.18–2.22 Å
Ru ×8 at 0.7581 0.0828 0.4988; neighbours 8 O at 2.06–2.14 Å
O ×8 at 0.8795 0.0785 0.8681; neighbours 3 Ru at 2.06–2.09 Å, 3 Li at 2.16–2.20 Å
O ×8 at 0.6352 0.2465 0.6148; neighbours 5 Li at 1.95–2.19 Å, 2 Ru at 2.07 Å
O ×8 at 0.6185 0.0759 0.1288; neighbours 3 Ru at 2.09–2.14 Å, 4 Li at 2.14–2.27 Å
Volume 88.8 Å³ per formula unit, formation energy -1236 kJ/mol

### FeTa2O6
Space group P2_12_12 (No. 18), 54 atoms in the conventional cell
Cell: a = 4.751 Å, b = 14.221 Å, c = 9.185 Å
Ta ×4 at 0.9986 0.3389 0.9170; neighbours 6 O at 1.92–2.09 Å
Ta ×4 at 0.9998 0.3275 0.2624; neighbours 6 O at 1.85–2.13 Å
Ta ×2 at 0.0000 0.0000 0.2555; neighbours 6 O at 1.96–2.00 Å
Ta ×2 at 0.5000 0.5000 0.4041; neighbours 6 O at 1.92–2.06 Å
Fe ×4 at 0.0067 0.3331 0.5827; neighbours 6 O at 2.00–2.18 Å
Fe ×2 at 0.0000 0.0000 0.9175; neighbours 6 O at 2.10–2.15 Å
O ×4 at 0.2091 0.5996 0.4041; neighbours 2 Ta at 1.94–1.98 Å, 1 Fe at 2.16 Å
O ×4 at 0.1908 0.9381 0.4189; neighbours 2 Ta at 1.96–2.06 Å, 1 Fe at 2.07 Å
O ×4 at 0.1972 0.2621 0.4030; neighbours 1 Ta at 1.85 Å, 2 Fe at 2.00–2.14 Å
O ×4 at 0.1823 0.6027 0.0808; neighbours 2 Ta at 1.92–2.13 Å, 1 Fe at 2.10 Å
O ×4 at 0.2042 0.9315 0.0973; neighbours 2 Ta at 1.94–2.00 Å, 1 Fe at 2.15 Å
O ×4 at 0.2010 0.2690 0.0826; neighbours 3 Ta at 2.06–2.09 Å
O ×4 at 0.2093 0.5987 0.7639; neighbours 2 Ta at 1.93–1.98 Å, 1 Fe at 2.18 Å
O ×4 at 0.2079 0.9313 0.7408; neighbours 2 Ta at 1.92–2.03 Å, 1 Fe at 2.14 Å
O ×4 at 0.2006 0.2642 0.7664; neighbours 2 Ta at 1.95–1.99 Å, 1 Fe at 2.16 Å
Volume 103.4 Å³ per formula unit, formation energy -2389 kJ/mol

### Ho11In6Si4
Space group I4/mmm (No. 139), 84 atoms in the conventional cell
Cell: a = 11.317 Å, c = 15.955 Å
Ho ×16 at 0.7502 0.5000 0.1854; neighbours 3 Si at 3.01–3.15 Å, 4 In at 3.31–3.37 Å, 10 Ho at 3.57–4.50 Å
Ho ×16 at 0.3487 0.0000 0.8984; neighbours 3 Si at 2.92 Å, 4 In at 3.04–3.31 Å, 9 Ho at 3.24–4.71 Å
Ho ×8 at 0.8336 0.8336 0.5000; neighbours 4 Si at 2.78–3.29 Å, 3 In at 3.28–3.40 Å, 10 Ho at 3.63–4.11 Å
Ho ×4 at 0.0000 0.0000 0.8299; neighbours 8 In at 3.30–3.41 Å, 1 Si at 3.33 Å, 8 Ho at 3.65–4.10 Å
In ×16 at 0.2062 0.2062 0.8294; neighbours 2 In at 2.90–2.99 Å, 8 Ho at 3.04–3.40 Å
In ×8 at 0.1287 0.1287 0.0000; neighbours 4 In at 2.91–2.99 Å, 7 Ho at 3.28–3.41 Å
Si ×8 at 0.5000 0.1532 0.0000; neighbours 8 Ho at 2.78–3.15 Å
Si ×4 at 0.5000 0.5000 0.1211; neighbours 9 Ho at 3.01–3.33 Å
Si ×4 at 0.5000 0.0000 0.7500; neighbours 8 Ho at 2.92–3.01 Å
Volume 510.9 Å³ per formula unit, formation energy -1460 kJ/mol
Same arrangement of atoms: Tb11In6Ge4, Ho11In6Ge4, Sm11In6Ge4, Tb11In6Si4

### KFeO2
Space group C2/m (No. 12), 16 atoms in the conventional cell
Cell: a = 12.483 Å, b = 3.191 Å, c = 7.334 Å, β = 122.25 °
K ×4 at 0.1875 0.0000 0.2298; neighbours 8 O at 2.64–3.52 Å
Fe ×4 at 0.0508 0.0000 0.7062; neighbours 4 O at 1.88 Å, 1 Fe at 2.58 Å
O ×4 at 0.6184 0.5000 0.5292; neighbours 2 Fe at 1.88 Å, 3 K at 2.64–2.75 Å
O ×4 at 0.9108 0.5000 0.1337; neighbours 2 Fe at 1.88 Å, 5 K at 2.77–3.52 Å
Volume 61.8 Å³ per formula unit, formation energy -652 kJ/mol

### LiGa3Te5
Space group R3 (No. 146), 108 atoms in the conventional cell
Cell: a = 14.338 Å, c = 17.511 Å
Li ×9 at 0.0670 0.6715 0.6669; neighbours 4 Te at 2.97–3.13 Å
Li ×3 at 0.0000 0.0000 0.4718; neighbours 3 Te at 2.96 Å
Ga ×9 at 0.1106 0.9207 0.7605; neighbours 4 Te at 2.61–2.65 Å
Ga ×9 at 0.2500 0.9189 0.5806; neighbours 4 Te at 2.58–2.67 Å
Ga ×9 at 0.3320 0.0806 0.4183; neighbours 4 Te at 2.58–2.66 Å
Ga ×9 at 0.1906 0.0794 0.2369; neighbours 4 Te at 2.61–2.65 Å
Te ×9 at 0.3335 0.8325 0.6658; neighbours 2 Ga at 2.58 Å
Te ×9 at 0.3675 0.1326 0.5647; neighbours 3 Ga at 2.63–2.67 Å
Te ×9 at 0.4137 0.4143 0.4995; neighbours 2 Ga at 2.61 Å, 2 Li at 3.08–3.13 Å
Te ×3 at 0.0000 0.0000 0.8289; neighbours 3 Ga at 2.65 Å
Te ×9 at 0.1363 0.1911 0.6188; neighbours 2 Ga at 2.59–2.61 Å, 1 Li at 2.97 Å
Te ×9 at 0.2350 0.8675 0.4340; neighbours 3 Ga at 2.63–2.66 Å
Te ×9 at 0.1936 0.1386 0.3787; neighbours 2 Ga at 2.60–2.62 Å, 2 Li at 2.96–3.02 Å
Te ×3 at 0.0000 0.0000 0.1695; neighbours 3 Ga at 2.65 Å
Volume 259.8 Å³ per formula unit, formation energy -488 kJ/mol

### NaMgMnO2
Space group R3m (No. 160), 15 atoms in the conventional cell
Cell: a = 3.135 Å, c = 23.702 Å
Na ×3 at 0.3333 0.6667 0.7373; neighbours 6 O at 2.39–2.46 Å
Mg ×3 at 0.6667 0.3333 0.6357; neighbours 3 O at 1.96 Å
Mn ×3 at 0.0000 0.0000 0.8439; neighbours 3 O at 2.05 Å
O ×3 at 0.6667 0.3333 0.8034; neighbours 3 Mn at 2.05 Å, 3 Na at 2.39 Å
O ×3 at 0.0000 0.0000 0.6672; neighbours 3 Mg at 1.96 Å, 3 Na at 2.46 Å
Volume 67.3 Å³ per formula unit, formation energy -915 kJ/mol